## Relaxed crystal structures (computed, ±0.05 eV/atom)

Gd6WO12
Space group R-3 (No. 148), 57 atoms in the conventional cell
Cell: a = 9.846 Å, c = 9.421 Å
Gd ×18 at 0.7438 0.7888 0.6457; neighbours 7 O at 2.21–2.66 Å
W ×3 at 0.6667 0.3333 0.3333; neighbours 6 O at 1.94 Å
O ×18 at 0.4753 0.6262 0.5560; neighbours 1 W at 1.94 Å, 3 Gd at 2.40–2.66 Å
O ×18 at 0.7754 0.8100 0.4015; neighbours 4 Gd at 2.21–2.32 Å
Volume 263.7 Å³ per formula unit, formation energy -3.570 eV/atom
Same arrangement of atoms: Lu6UO12, In6WO12, In6TeO12, Y6UO12

ZnP3NO9
Space group Ama2 (No. 40), 56 atoms in the conventional cell
Cell: a = 9.749 Å, b = 6.924 Å, c = 11.993 Å
Zn ×4 at 0.0000 0.0000 0.9773; neighbours 4 O at 1.98 Å
P ×4 at 0.2500 0.2119 0.5673; neighbours 4 O at 1.47–1.63 Å
P ×4 at 0.2500 0.1035 0.8070; neighbours 4 O at 1.47–1.63 Å
P ×4 at 0.2500 0.8022 0.6340; neighbours 4 O at 1.50–1.55 Å
N ×4 at 0.0000 0.5000 0.8352
O ×8 at 0.1322 0.6654 0.6158; neighbours 1 P at 1.50 Å
O ×8 at 0.1187 0.2807 0.5213; neighbours 1 P at 1.47 Å, 1 Zn at 1.98 Å
O ×8 at 0.1190 0.1290 0.8660; neighbours 1 P at 1.47 Å, 1 Zn at 1.98 Å
O ×4 at 0.2500 0.9780 0.5538; neighbours 2 P at 1.55–1.63 Å
O ×4 at 0.2500 0.2350 0.6989; neighbours 2 P at 1.58 Å
O ×4 at 0.2500 0.8876 0.7532; neighbours 2 P at 1.55–1.63 Å
Volume 202.4 Å³ per formula unit, formation energy -1.605 eV/atom

LaOsGe
Space group F-43m (No. 216), 12 atoms in the conventional cell
Cell: a = 6.738 Å
La ×4 at 0.7500 0.7500 0.7500; neighbours 4 Os at 2.92 Å, 4 Ge at 2.92 Å, 12 La at 4.76 Å
Ge ×4 at 0.0000 0.5000 0.5000; neighbours 4 La at 2.92 Å
Os ×4 at 0.5000 0.5000 0.5000; neighbours 4 La at 2.92 Å
Volume 76.5 Å³ per formula unit, formation energy 1.144 eV/atom
Same arrangement of atoms: UNiSn

K2Re3CNS5
Space group Pmna (No. 53), 48 atoms in the conventional cell
Cell: a = 11.245 Å, b = 9.172 Å, c = 10.163 Å
K ×4 at 0.7500 0.0466 0.2500; neighbours 2 N at 2.93 Å, 5 S at 3.03–3.92 Å
K ×4 at 0.5000 0.2259 0.5700; neighbours 2 N at 2.85–2.95 Å, 7 S at 2.95–3.79 Å
Re ×4 at 0.5000 0.3360 0.1039; neighbours 1 C at 2.12 Å, 4 S at 2.37–2.42 Å, 4 Re at 2.60 Å
Re ×8 at 0.8846 0.4180 0.6066; neighbours 5 S at 2.40–2.43 Å, 4 Re at 2.60–2.64 Å
C ×4 at 0.0000 0.1620 0.2583; neighbours 1 N at 1.17 Å, 1 Re at 2.12 Å
S ×4 at 0.0000 0.1961 0.5939; neighbours 3 Re at 2.39–2.42 Å, 3 K at 3.43–3.92 Å
S ×4 at 0.7500 0.2843 0.7500; neighbours 2 Re at 2.43 Å, 3 K at 3.03–3.40 Å
S ×8 at 0.2854 0.3495 0.0933; neighbours 3 Re at 2.40–2.42 Å, 2 K at 3.23–3.79 Å
S ×4 at 0.0000 0.4919 0.2098; neighbours 3 Re at 2.37–2.42 Å, 2 K at 2.95–3.75 Å
N ×4 at 0.5000 0.0742 0.3256; neighbours 1 C at 1.17 Å, 4 K at 2.85–2.95 Å
Volume 262.0 Å³ per formula unit, formation energy -0.716 eV/atom

---

## Relaxed crystal structures (±0.05 eV per atom)

### NaCaH3
Space group R3c (No. 161), 30 atoms in the conventional cell
Cell: a = 5.829 Å, c = 15.171 Å
Na ×6 at 0.3333 0.6667 0.9482; neighbours 6 H at 2.27–2.46 Å
Ca ×6 at 0.6667 0.3333 0.8334; neighbours 6 H at 2.25–2.29 Å
H ×18 at 0.2985 0.0154 0.8988; neighbours 2 Ca at 2.25–2.29 Å, 2 Na at 2.27–2.46 Å
Volume 74.4 Å³ per formula unit, formation energy -2.10 eV per formula unit
Same arrangement of atoms: MnTiO3, LiReO3, ZnTiO3, MnZrO3

### LiSr4Mn2Ga2O11
Space group P1 (No. 1), 20 atoms in the conventional cell
Cell: a = 5.573 Å, b = 5.905 Å, c = 8.344 Å, α = 106.12 °, β = 108.49 °, γ = 96.77 °
Sr ×1 at 0.3385 0.9628 0.7705; neighbours 9 O at 2.42–3.01 Å
Sr ×1 at 0.9192 0.4015 0.7426; neighbours 10 O at 2.50–3.10 Å
Sr ×1 at 0.1421 0.6136 0.2618; neighbours 11 O at 2.43–3.32 Å
Sr ×1 at 0.6216 0.0974 0.2549; neighbours 11 O at 2.52–3.35 Å
Li ×1 at 0.4871 0.6086 0.6638; neighbours 4 O at 1.77–2.42 Å
Mn ×1 at 0.7570 0.7467 0.4931; neighbours 6 O at 1.79–2.25 Å
Mn ×1 at 0.2641 0.1952 0.4823; neighbours 5 O at 1.90–2.11 Å
Ga ×1 at 0.5035 0.4891 0.0027; neighbours 5 O at 1.83–2.04 Å
Ga ×1 at 0.9668 0.0608 0.0016; neighbours 4 O at 1.82–1.89 Å
O ×1 at 0.8100 0.8216 0.7830; neighbours 1 Ga at 1.83 Å, 1 Li at 1.86 Å, 1 Mn at 2.25 Å, 3 Sr at 2.58–3.01 Å
O ×1 at 0.4277 0.3581 0.7340; neighbours 1 Li at 1.77 Å, 1 Mn at 1.90 Å, 1 Ga at 2.04 Å, 3 Sr at 2.45–2.90 Å
O ×1 at 0.6792 0.6699 0.2569; neighbours 1 Mn at 1.79 Å, 1 Ga at 1.94 Å, 4 Sr at 2.59–3.35 Å
O ×1 at 0.0745 0.0328 0.2260; neighbours 1 Ga at 1.84 Å, 1 Mn at 1.95 Å, 4 Sr at 2.63–3.32 Å
O ×1 at 0.5010 0.4384 0.4522; neighbours 1 Li at 1.80 Å, 2 Mn at 1.96–2.05 Å, 3 Sr at 2.53–2.86 Å
O ×1 at 0.9867 0.0398 0.5356; neighbours 2 Mn at 1.90–1.94 Å, 4 Sr at 2.48–3.30 Å
O ×1 at 0.4944 0.9366 0.4959; neighbours 2 Mn at 1.95–2.11 Å, 4 Sr at 2.43–3.10 Å
O ×1 at 0.0260 0.5806 0.5270; neighbours 1 Mn at 1.88 Å, 1 Li at 2.42 Å, 4 Sr at 2.51–3.16 Å
O ×1 at 0.2327 0.2656 0.9963; neighbours 2 Ga at 1.82–1.86 Å, 4 Sr at 2.49–3.01 Å
O ×1 at 0.7500 0.2828 0.0223; neighbours 2 Ga at 1.89–1.94 Å, 4 Sr at 2.58–3.00 Å
O ×1 at 0.3523 0.7431 0.9772; neighbours 1 Ga at 1.83 Å, 4 Sr at 2.42–3.19 Å
Volume 243.7 Å³ per formula unit, formation energy -50.08 eV per formula unit

### Mg41Pr5
Space group I4/m (No. 87), 92 atoms in the conventional cell
Cell: a = 14.666 Å, c = 10.325 Å
Pr ×2 at 0.0000 0.0000 0.0000; neighbours 20 Mg at 3.71–3.95 Å
Pr ×8 at 0.5709 0.7640 0.0000; neighbours 18 Mg at 3.40–4.14 Å
Mg ×2 at 0.0000 0.0000 0.5000; neighbours 8 Mg at 3.01 Å, 4 Pr at 4.01 Å
Mg ×8 at 0.2500 0.2500 0.7500; neighbours 10 Mg at 2.94–3.22 Å, 2 Pr at 3.69 Å
Mg ×8 at 0.5974 0.0097 0.0000; neighbours 9 Mg at 2.87–3.28 Å, 2 Pr at 3.62–4.14 Å
Mg ×8 at 0.7786 0.8780 0.0000; neighbours 12 Mg at 3.08–3.51 Å, 2 Pr at 3.48–3.71 Å
Mg ×8 at 0.2835 0.1602 0.5000; neighbours 10 Mg at 2.94–3.21 Å, 2 Pr at 3.40–3.47 Å
Mg ×16 at 0.4392 0.2731 0.6473; neighbours 10 Mg at 2.95–3.22 Å, 2 Pr at 3.68–3.77 Å
Mg ×16 at 0.1362 0.0771 0.6888; neighbours 9 Mg at 2.95–3.51 Å, 3 Pr at 3.47–3.95 Å
Mg ×16 at 0.6325 0.9236 0.2581; neighbours 10 Mg at 2.99–3.48 Å, 2 Pr at 3.63–3.66 Å
Volume 1110.5 Å³ per formula unit, formation energy -2.99 eV per formula unit
Same arrangement of atoms: Mg41Nd5, Mg41La5, Mg41Ce5